Relaxed crystal structures (calculated, machine-learned potential, ±0.7 kcal/mol per atom)

### Li3Sb2P3O12
Space group C2/c (No. 15), 80 atoms in the conventional cell
Cell: a = 13.666 Å, b = 9.474 Å, c = 8.419 Å, β = 117.82 °
Li ×4; neighbours 6 O at 2.08–2.25 Å
Li ×8; neighbours 4 O at 1.87–2.10 Å
Sb ×8; neighbours 4 O at 2.03–2.21 Å
P ×8; neighbours 4 O at 1.50–1.58 Å
P ×4; neighbours 4 O at 1.50–1.58 Å
O ×8; neighbours 1 P at 1.50 Å, 1 Li at 1.87 Å
O ×8; neighbours 1 P at 1.51 Å, 1 Sb at 2.16 Å
O ×8; neighbours 1 P at 1.56 Å, 2 Li at 2.05–2.16 Å, 1 Sb at 2.21 Å
O ×8; neighbours 1 P at 1.58 Å, 1 Sb at 2.03 Å, 2 Li at 2.10–2.25 Å
O ×8; neighbours 1 P at 1.50 Å, 1 Li at 1.89 Å
O ×8; neighbours 1 P at 1.58 Å, 1 Sb at 2.04 Å, 1 Li at 2.08 Å
Volume 241.0 Å³ per formula unit, formation energy -1050 kcal/mol

---

### Li3Sb2P3O12
Space group C2/c (No. 15), 80 atoms in the conventional cell
Cell: a = 14.770 Å, b = 9.435 Å, c = 9.053 Å, β = 124.75 °
Li ×8; neighbours 4 O at 1.92–2.15 Å
Li ×4; neighbours 4 O at 1.98–2.00 Å
Sb ×8; neighbours 4 O at 2.04–2.27 Å
P ×8; neighbours 4 O at 1.50–1.57 Å
P ×4; neighbours 4 O at 1.50–1.59 Å
O ×8; neighbours 1 P at 1.57 Å, 1 Li at 1.93 Å, 1 Sb at 2.04 Å
O ×8; neighbours 1 P at 1.50 Å, 1 Li at 2.00 Å
O ×8; neighbours 1 P at 1.50 Å, 1 Li at 1.92 Å
O ×8; neighbours 1 P at 1.54 Å, 1 Li at 1.99 Å, 1 Sb at 2.14 Å
O ×8; neighbours 1 P at 1.54 Å, 1 Li at 1.98 Å, 1 Sb at 2.27 Å
O ×8; neighbours 1 P at 1.59 Å, 1 Sb at 2.04 Å, 1 Li at 2.15 Å
Volume 259.1 Å³ per formula unit, formation energy -1053 kcal/mol

---

### Li2SbP3O10
Space group P2_1/c (No. 14), 64 atoms in the conventional cell
Cell: a = 12.976 Å, b = 7.395 Å, c = 9.277 Å, β = 96.98 °
Li ×4; neighbours 4 O at 1.81–2.00 Å
Li ×4; neighbours 3 O at 1.85–1.92 Å
Sb ×4; neighbours 5 O at 2.00–2.36 Å
P ×4; neighbours 4 O at 1.48–1.62 Å
P ×4; neighbours 4 O at 1.47–1.60 Å
P ×4; neighbours 4 O at 1.49–1.61 Å
O ×4; neighbours 1 P at 1.54 Å, 1 Li at 1.96 Å, 1 Sb at 2.16 Å
O ×4; neighbours 1 P at 1.48 Å, 1 Li at 1.81 Å
O ×4; neighbours 1 P at 1.53 Å, 1 Li at 1.93 Å, 1 Sb at 2.20 Å
O ×4; neighbours 2 P at 1.59–1.62 Å
O ×4; neighbours 1 P at 1.51 Å, 1 Li at 2.00 Å, 1 Sb at 2.36 Å
O ×4; neighbours 1 P at 1.51 Å, 1 Sb at 2.16 Å
O ×4; neighbours 1 P at 1.55 Å, 1 Sb at 2.00 Å
O ×4; neighbours 2 P at 1.60 Å
O ×4; neighbours 1 P at 1.47 Å, 1 Li at 1.85 Å
O ×4; neighbours 1 P at 1.49 Å, 2 Li at 1.89–1.92 Å
Volume 220.9 Å³ per formula unit, formation energy -868 kcal/mol

---

### LiSb2P5O16
Space group Pc (No. 7), 48 atoms in the conventional cell
Cell: a = 6.935 Å, b = 11.037 Å, c = 9.871 Å, β = 107.79 °
Li ×2; neighbours 4 O at 1.87–2.29 Å
Sb ×2; neighbours 5 O at 1.98–2.41 Å
Sb ×2; neighbours 4 O at 2.03–2.38 Å
P ×2; neighbours 4 O at 1.47–1.61 Å
P ×2; neighbours 4 O at 1.50–1.62 Å
P ×2; neighbours 4 O at 1.48–1.63 Å
P ×2; neighbours 4 O at 1.46–1.60 Å
P ×2; neighbours 4 O at 1.46–1.59 Å
O ×2; neighbours 1 P at 1.51 Å, 1 Li at 2.09 Å, 1 Sb at 2.29 Å
O ×2; neighbours 1 P at 1.48 Å, 1 Li at 1.87 Å
O ×2; neighbours 2 P at 1.59–1.60 Å
O ×2; neighbours 1 P at 1.50 Å, 1 Sb at 2.21 Å
O ×2; neighbours 1 P at 1.53 Å, 1 Sb at 2.16 Å, 1 Li at 2.29 Å
O ×2; neighbours 2 P at 1.56–1.62 Å
O ×2; neighbours 2 P at 1.57–1.61 Å
O ×2; neighbours 1 P at 1.46 Å
O ×2; neighbours 2 P at 1.58–1.63 Å
O ×2; neighbours 1 P at 1.46 Å, 1 Sb at 2.38 Å
O ×2; neighbours 1 P at 1.47 Å
O ×2; neighbours 1 P at 1.52 Å, 1 Sb at 1.98 Å
O ×2; neighbours 1 P at 1.51 Å, 1 Sb at 2.05 Å
O ×2; neighbours 1 P at 1.52 Å, 1 Li at 1.94 Å, 1 Sb at 2.41 Å
O ×2; neighbours 1 P at 1.51 Å, 1 Sb at 2.07 Å
O ×2; neighbours 1 P at 1.54 Å, 1 Sb at 2.03 Å
Volume 359.7 Å³ per formula unit, formation energy -1229 kcal/mol